Relaxed crystal structures (calculated, machine-learned potential, ±0.05 eV per atom)

Ca2CdTl
Space group Fm-3m (No. 225), 16 atoms in the conventional cell
Cell: a = 7.618 Å
Ca ×8 at 0.7500 0.7500 0.2500
Tl ×4 at 0.0000 0.0000 0.5000
Cd ×4 at 0.0000 0.5000 0.5000
Volume 110.5 Å³ per formula unit, formation energy -1.73 eV per formula unit

Ca2CdTl
Space group P4/mmm (No. 123), 4 atoms in the conventional cell
Cell: a = 3.800 Å, c = 7.680 Å
Ca ×2 at 0.0000 0.0000 0.7507
Tl ×1 at 0.5000 0.5000 0.5000
Cd ×1 at 0.5000 0.5000 0.0000
Volume 110.9 Å³ per formula unit, formation energy -1.70 eV per formula unit

CaYCd2
Space group P4/mmm (No. 123), 4 atoms in the conventional cell
Cell: a = 5.313 Å, c = 3.717 Å
Ca ×1 at 0.5000 0.5000 0.5000
Y ×1 at 0.0000 0.0000 0.5000
Cd ×2 at 0.5000 0.0000 0.0000
Volume 104.9 Å³ per formula unit, formation energy -1.40 eV per formula unit

* * *

Relaxed crystal structure

CaYCd2
Space group Fm-3m (No. 225), 16 atoms in the conventional cell
Cell: a = 7.483 Å
Ca ×4 at 0.0000 0.0000 0.0000; neighbours 8 Cd at 3.24 Å, 6 Y at 3.74 Å
Y ×4 at 0.0000 0.0000 0.5000; neighbours 8 Cd at 3.24 Å, 6 Ca at 3.74 Å
Cd ×8 at 0.7500 0.7500 0.2500; neighbours 4 Y at 3.24 Å, 4 Ca at 3.24 Å
Volume 104.8 Å³ per formula unit, formation energy -1.35 eV per formula unit
Same arrangement of atoms: SrPmPt2, SmGdZn2, LaPmGa2, YbErPt2